## Crystal structures (calculated, from a machine-learned potential, ±0.05 eV per atom)

### Sm5Zr3Ni16As12
Space group P-62m (No. 189), 36 atoms in the conventional cell
Cell: a = 12.747 Å, c = 3.922 Å
Sm ×3 at 0.8137 0.0000 0.5000
Sm ×2 at 0.3333 0.6667 0.0000
Zr ×3 at 0.4322 0.0000 0.0000
Ni ×3 at 0.2768 0.0000 0.5000
Ni ×6 at 0.6229 0.8078 0.0000
Ni ×6 at 0.5155 0.8802 0.5000
Ni ×1 at 0.0000 0.0000 0.0000
As ×3 at 0.1790 0.0000 0.0000
As ×6 at 0.5224 0.6946 0.5000
As ×3 at 0.6396 0.0000 0.0000
Volume 552.0 Å³ per formula unit, formation energy −34.83 eV per formula unit
Same arrangement of atoms: Y5Zr3Ni16As12, Er5Zr3Ni16As12, Tm5Zr3Ni16As12, Ho5Zr3Ni16As12

---

### Cu2AuZn
Space group R3m (No. 160), 12 atoms in the conventional cell
Cell: a = 2.751 Å, c = 25.333 Å
Zn ×3 at 0.0000 0.0000 0.2450
Cu ×3 at 0.3333 0.6667 0.1652
Cu ×3 at 0.6667 0.3333 0.0881
Au ×3 at 0.0000 0.0000 0.0014
Volume 55.3 Å³ per formula unit, formation energy −0.10 eV per formula unit

---

### CeRuAl
Space group P1 (No. 1), 12 atoms in the conventional cell
Cell: a = 5.538 Å, b = 5.560 Å, c = 8.417 Å, α = 87.13 °, β = 84.52 °, γ = 60.18 °
Ce ×1 at 0.6390 0.6701 0.4502
Ce ×1 at 0.2917 0.3428 0.5818
Ce ×1 at 0.3644 0.3460 0.9182
Ce ×1 at 0.6898 0.6723 0.0491
Al ×1 at 0.9766 0.9913 0.5103
Al ×1 at 0.0311 0.9934 0.9900
Al ×1 at 0.1660 0.1772 0.2492
Al ×1 at 0.6573 0.1770 0.2507
Ru ×1 at 0.1647 0.6712 0.2501
Ru ×1 at 0.8275 0.8199 0.7716
Ru ×1 at 0.3512 0.8201 0.7295
Ru ×1 at 0.8408 0.3186 0.7493
Volume 56.0 Å³ per formula unit, formation energy −1.47 eV per formula unit

---

### MgFe2O2F2
Space group P1 (No. 1), 7 atoms in the conventional cell
Cell: a = 3.058 Å, b = 5.407 Å, c = 5.453 Å, α = 82.05 °, β = 88.93 °, γ = 89.67 °
Mg ×1 at 0.0089 0.5244 0.9474
Fe ×1 at 0.9801 0.0439 0.2069
Fe ×1 at 0.5066 0.5113 0.4401
O ×1 at 0.9830 0.6963 0.2494
O ×1 at 0.4816 0.2701 0.1505
F ×1 at 0.5120 0.6928 0.7753
F ×1 at 0.0278 0.3305 0.6609
Volume 89.3 Å³ per formula unit, formation energy −15.95 eV per formula unit

---

### Cu2Cr3NbS8
Space group P1 (No. 1), 28 atoms in the conventional cell
Cell: a = 3.469 Å, b = 11.096 Å, c = 12.560 Å, α = 89.83 °, β = 88.85 °, γ = 89.98 °
Nb ×1 at 0.3871 0.9107 0.6712
Nb ×1 at 0.5431 0.4077 0.3307
Cr ×1 at 0.4471 0.9453 0.1414
Cr ×1 at 0.9455 0.0528 0.3686
Cr ×1 at 0.9828 0.5557 0.6312
Cr ×1 at 0.4810 0.4462 0.8584
Cr ×1 at 0.9437 0.0934 0.8514
Cr ×1 at 0.9848 0.5923 0.1482
Cu ×1 at 0.8483 0.7266 0.9393
Cu ×1 at 0.4587 0.2459 0.5776
Cu ×1 at 0.4701 0.7413 0.4205
Cu ×1 at 0.0794 0.2270 0.0612
S ×1 at 0.9303 0.9668 0.5453
S ×1 at 0.4341 0.0601 0.9760
S ×1 at 0.4943 0.5594 0.0238
S ×1 at 0.9997 0.4668 0.4553
S ×1 at 0.4468 0.9142 0.3292
S ×1 at 0.9453 0.0839 0.1858
S ×1 at 0.9824 0.5851 0.8140
S ×1 at 0.4818 0.4166 0.6708
S ×1 at 0.9023 0.8764 0.8094
S ×1 at 0.4521 0.1211 0.7231
S ×1 at 0.4763 0.6185 0.2760
S ×1 at 0.0271 0.3755 0.1918
S ×1 at 0.9532 0.8053 0.1011
S ×1 at 0.4441 0.1983 0.4061
S ×1 at 0.4836 0.7011 0.5936
S ×1 at 0.9750 0.3060 0.8990
Volume 241.7 Å³ per formula unit, formation energy −10.68 eV per formula unit

---

### MgMnN2
Space group I-4 (No. 82), 16 atoms in the conventional cell
Cell: a = 4.594 Å, c = 8.791 Å
Mg ×2 at 0.0000 0.5000 0.7500
Mg ×2 at 0.5000 0.5000 0.0000
Mn ×2 at 0.5000 0.0000 0.7500
Mn ×2 at 0.5000 0.5000 0.5000
N ×8 at 0.7397 0.2084 0.8707
Volume 46.4 Å³ per formula unit, formation energy −1.60 eV per formula unit

---

### La2IrRh
Space group P4/mmm (No. 123), 4 atoms in the conventional cell
Cell: a = 5.033 Å, c = 3.581 Å
La ×2 at 0.5000 0.0000 0.5000
Ir ×1 at 0.5000 0.5000 0.0000
Rh ×1 at 0.0000 0.0000 0.0000
Volume 90.7 Å³ per formula unit, formation energy −2.04 eV per formula unit

---

### MgNd2
Space group I4/mmm (No. 139), 6 atoms in the conventional cell
Cell: a = 3.786 Å, c = 12.642 Å
Nd ×4 at 0.5000 0.5000 0.3437
Mg ×2 at 0.0000 0.0000 0.5000
Volume 90.6 Å³ per formula unit, formation energy −0.19 eV per formula unit
Same arrangement of atoms: Ca2Mg, MgPr2, MgY2, Sr2Mg